Relaxed crystal structures (calculated, from a machine-learned potential, ±0.03 eV per atom)

### MoWTe2SeS
Space group P3m1 (No. 156), 12 atoms in the conventional cell
Cell: a = 3.354 Å, c = 35.758 Å
Te ×1 at 0.0000 0.0000 0.3372; neighbours 3 W at 2.69 Å
Te ×1 at 0.0000 0.0000 0.7052; neighbours 3 Mo at 2.69 Å
Te ×1 at 0.0000 0.0000 0.2326; neighbours 3 W at 2.69 Å
Te ×1 at 0.0000 0.0000 0.6010; neighbours 3 Mo at 2.69 Å
Mo ×1 at 0.0000 0.0000 0.0958; neighbours 6 Se at 2.54 Å
Mo ×1 at 0.3333 0.6667 0.6532; neighbours 6 Te at 2.69 Å, 6 Mo at 3.35 Å
W ×1 at 0.0000 0.0000 0.4690; neighbours 6 S at 2.45 Å
W ×1 at 0.3333 0.6667 0.2849; neighbours 6 Te at 2.69 Å, 6 W at 3.35 Å
Se ×1 at 0.3333 0.6667 0.0500; neighbours 3 Mo at 2.54 Å
Se ×1 at 0.3333 0.6667 0.1417; neighbours 3 Mo at 2.54 Å
S ×1 at 0.3333 0.6667 0.4269; neighbours 3 W at 2.45 Å
S ×1 at 0.3333 0.6667 0.5111; neighbours 3 W at 2.45 Å
Volume 174.2 Å³ per formula unit, formation energy -2.70 eV per formula unit

---

### MoWTeSe2S
Space group P3m1 (No. 156), 12 atoms in the conventional cell
Cell: a = 3.300 Å, c = 35.029 Å
Te ×1 at 0.6667 0.3333 0.7126; neighbours 3 W at 2.68 Å, 6 Te at 3.30 Å
Te ×1 at 0.6667 0.3333 0.6046; neighbours 3 W at 2.69 Å, 6 Te at 3.30 Å
Mo ×1 at 0.6667 0.3333 0.1018; neighbours 6 S at 2.44 Å
Mo ×1 at 0.0000 0.0000 0.2792; neighbours 6 Se at 2.52 Å
W ×1 at 0.6667 0.3333 0.4632; neighbours 6 Se at 2.53 Å
W ×1 at 0.0000 0.0000 0.6587; neighbours 6 Te at 2.68 Å, 6 W at 3.30 Å
Se ×1 at 0.6667 0.3333 0.3265; neighbours 3 Mo at 2.52 Å
Se ×1 at 0.0000 0.0000 0.4157; neighbours 3 W at 2.53 Å
Se ×1 at 0.0000 0.0000 0.5107; neighbours 3 W at 2.53 Å
Se ×1 at 0.6667 0.3333 0.2319; neighbours 3 Mo at 2.53 Å
S ×1 at 0.0000 0.0000 0.0585; neighbours 3 Mo at 2.44 Å
S ×1 at 0.0000 0.0000 0.1452; neighbours 3 Mo at 2.44 Å
Volume 165.1 Å³ per formula unit, formation energy -3.35 eV per formula unit

---

### Mo3WTe4Se2S2
Space group P3m1 (No. 156), 12 atoms in the conventional cell
Cell: a = 3.359 Å, c = 34.818 Å
Te ×1 at 0.0000 0.0000 0.7066; neighbours 3 W at 2.69 Å
Te ×1 at 0.3333 0.6667 0.0417; neighbours 3 Mo at 2.69 Å
Te ×1 at 0.3333 0.6667 0.1486; neighbours 3 Mo at 2.69 Å
Te ×1 at 0.0000 0.0000 0.5993; neighbours 3 W at 2.69 Å
Mo ×1 at 0.0000 0.0000 0.0951; neighbours 6 Te at 2.69 Å, 6 Mo at 3.36 Å
Mo ×1 at 0.0000 0.0000 0.4658; neighbours 6 S at 2.45 Å
Mo ×1 at 0.3333 0.6667 0.2890; neighbours 6 Se at 2.54 Å
W ×1 at 0.3333 0.6667 0.6530; neighbours 6 Te at 2.69 Å, 6 W at 3.36 Å
Se ×1 at 0.0000 0.0000 0.3361; neighbours 3 Mo at 2.54 Å
Se ×1 at 0.0000 0.0000 0.2420; neighbours 3 Mo at 2.54 Å
S ×1 at 0.3333 0.6667 0.4227; neighbours 3 Mo at 2.45 Å
S ×1 at 0.3333 0.6667 0.5088; neighbours 3 Mo at 2.45 Å
Volume 340.2 Å³ per formula unit, formation energy -5.61 eV per formula unit

---

### Mo3WTe4Se2S2
Space group P3m1 (No. 156), 12 atoms in the conventional cell
Cell: a = 3.360 Å, c = 35.539 Å
Te ×1 at 0.3333 0.6667 0.3381; neighbours 3 W at 2.69 Å
Te ×1 at 0.3333 0.6667 0.7051; neighbours 3 Mo at 2.69 Å
Te ×1 at 0.3333 0.6667 0.2330; neighbours 3 W at 2.69 Å
Te ×1 at 0.3333 0.6667 0.6004; neighbours 3 Mo at 2.69 Å
Mo ×1 at 0.3333 0.6667 0.0956; neighbours 6 Se at 2.54 Å
Mo ×1 at 0.3333 0.6667 0.4689; neighbours 6 S at 2.45 Å
Mo ×1 at 0.6667 0.3333 0.6529; neighbours 6 Te at 2.69 Å, 6 Mo at 3.36 Å
W ×1 at 0.6667 0.3333 0.2856; neighbours 6 Te at 2.69 Å, 6 W at 3.36 Å
Se ×1 at 0.6667 0.3333 0.0496; neighbours 3 Mo at 2.54 Å
Se ×1 at 0.6667 0.3333 0.1418; neighbours 3 Mo at 2.54 Å
S ×1 at 0.6667 0.3333 0.4267; neighbours 3 Mo at 2.45 Å
S ×1 at 0.6667 0.3333 0.5111; neighbours 3 Mo at 2.45 Å
Volume 347.4 Å³ per formula unit, formation energy -5.63 eV per formula unit

---

### MoW3Te4Se2S2
Space group P3m1 (No. 156), 12 atoms in the conventional cell
Cell: a = 3.351 Å, c = 36.982 Å
Te ×1 at 0.6667 0.3333 0.3281; neighbours 3 Mo at 2.69 Å
Te ×1 at 0.0000 0.0000 0.4203; neighbours 3 W at 2.69 Å
Te ×1 at 0.0000 0.0000 0.5216; neighbours 3 W at 2.69 Å
Te ×1 at 0.6667 0.3333 0.2271; neighbours 3 Mo at 2.69 Å
Mo ×1 at 0.0000 0.0000 0.2776; neighbours 6 Te at 2.69 Å, 6 Mo at 3.35 Å
W ×1 at 0.6667 0.3333 0.0995; neighbours 6 S at 2.45 Å
W ×1 at 0.6667 0.3333 0.4710; neighbours 6 Te at 2.69 Å, 6 W at 3.35 Å
W ×1 at 0.0000 0.0000 0.6548; neighbours 6 Se at 2.54 Å
Se ×1 at 0.6667 0.3333 0.6993; neighbours 3 W at 2.54 Å
Se ×1 at 0.6667 0.3333 0.6103; neighbours 3 W at 2.54 Å
S ×1 at 0.0000 0.0000 0.0589; neighbours 3 W at 2.45 Å
S ×1 at 0.0000 0.0000 0.1403; neighbours 3 W at 2.45 Å
Volume 359.7 Å³ per formula unit, formation energy -5.05 eV per formula unit

---

### MoW3Te2Se2S4
Space group P3m1 (No. 156), 12 atoms in the conventional cell
Cell: a = 3.267 Å, c = 34.401 Å
Te ×1 at 0.6667 0.3333 0.7130; neighbours 3 W at 2.68 Å, 6 Te at 3.27 Å
Te ×1 at 0.6667 0.3333 0.6022; neighbours 3 W at 2.68 Å, 6 Te at 3.27 Å
Mo ×1 at 0.6667 0.3333 0.0996; neighbours 6 S at 2.43 Å
W ×1 at 0.6667 0.3333 0.4642; neighbours 6 S at 2.43 Å
W ×1 at 0.0000 0.0000 0.2815; neighbours 6 Se at 2.52 Å
W ×1 at 0.0000 0.0000 0.6576; neighbours 6 Te at 2.68 Å, 6 W at 3.27 Å
Se ×1 at 0.6667 0.3333 0.3302; neighbours 3 W at 2.52 Å
Se ×1 at 0.6667 0.3333 0.2328; neighbours 3 W at 2.52 Å
S ×1 at 0.0000 0.0000 0.0553; neighbours 3 Mo at 2.43 Å
S ×1 at 0.0000 0.0000 0.4197; neighbours 3 W at 2.43 Å
S ×1 at 0.0000 0.0000 0.1440; neighbours 3 Mo at 2.43 Å
S ×1 at 0.0000 0.0000 0.5087; neighbours 3 W at 2.43 Å
Volume 317.9 Å³ per formula unit, formation energy -6.93 eV per formula unit